# Crystal structure (calculated, from a machine-learned potential, ±5 kJ/mol per atom)

RhSi
Space group Pnma (No. 62), 8 atoms in the conventional cell
Cell: a = 5.527 Å, b = 3.079 Å, c = 6.337 Å
Si ×4 at 0.6849 0.2500 0.5575; neighbours 6 Rh at 2.40–2.49 Å, 2 Si at 2.66 Å
Rh ×4 at 0.5020 0.2500 0.2021; neighbours 6 Si at 2.40–2.49 Å, 6 Rh at 2.83–3.08 Å
Volume 27.0 Å³ per formula unit, formation energy -155 kJ/mol